Relaxed crystal structure (calculated, ±0.03 eV per atom)

### Cs2CdSn3Se8
Space group P2_12_12_1 (No. 19), 56 atoms in the conventional cell
Cell: a = 7.902 Å, b = 12.575 Å, c = 18.384 Å
Cs ×4; neighbours 9 Se at 3.65–4.06 Å
Cs ×4; neighbours 11 Se at 3.62–4.51 Å
Cd ×4; neighbours 4 Se at 2.62–2.65 Å
Sn ×4; neighbours 4 Se at 2.47–2.58 Å
Sn ×4; neighbours 4 Se at 2.47–2.55 Å
Sn ×4; neighbours 4 Se at 2.47–2.57 Å
Se ×4; neighbours 1 Sn at 2.47 Å, 1 Cd at 2.64 Å, 3 Cs at 3.76–4.51 Å
Se ×4; neighbours 2 Sn at 2.53–2.58 Å, 3 Cs at 3.87–4.41 Å
Se ×4; neighbours 1 Sn at 2.47 Å, 1 Cd at 2.62 Å, 1 Cs at 3.68 Å
Se ×4; neighbours 1 Sn at 2.48 Å, 1 Cd at 2.63 Å, 2 Cs at 3.62–3.67 Å
Se ×4; neighbours 1 Sn at 2.47 Å, 1 Cd at 2.65 Å, 3 Cs at 3.83–4.07 Å
Se ×4; neighbours 2 Sn at 2.54–2.58 Å, 3 Cs at 3.79–4.31 Å
Se ×4; neighbours 2 Sn at 2.55 Å, 3 Cs at 3.65–4.06 Å
Se ×4; neighbours 2 Sn at 2.55 Å, 2 Cs at 3.88–4.11 Å
Volume 456.7 Å³ per formula unit, formation energy -11.16 eV per formula unit

CsCdYSe3
Space group Cmcm (No. 63), 24 atoms in the conventional cell
Cell: a = 4.222 Å, b = 15.772 Å, c = 11.027 Å
Cs ×4 at 0.0000 0.2565 0.7500; neighbours 8 Se at 3.58–3.78 Å
Y ×4 at 0.5000 0.5000 0.0000; neighbours 6 Se at 2.89–2.92 Å
Cd ×4 at 0.5000 0.0419 0.7500; neighbours 4 Se at 2.58–2.66 Å
Se ×4 at 0.5000 0.4397 0.7500; neighbours 2 Cd at 2.66 Å, 2 Y at 2.92 Å, 2 Cs at 3.58 Å
Se ×8 at 0.0000 0.3793 0.0447; neighbours 1 Cd at 2.58 Å, 2 Y at 2.89 Å, 3 Cs at 3.76–3.78 Å
Volume 183.6 Å³ per formula unit, formation energy -9.71 eV per formula unit